Relaxed crystal structure (calculated, ±0.7 kcal/mol per atom)

### Fe2C2O7
Space group P2_1/c (No. 14), 44 atoms in the conventional cell
Cell: a = 8.780 Å, b = 6.618 Å, c = 9.438 Å, β = 110.69 °
Fe ×4; neighbours 6 O at 1.91–2.18 Å
Fe ×4; neighbours 5 O at 1.89–2.02 Å
C ×4; neighbours 3 O at 1.26–1.31 Å
C ×4; neighbours 3 O at 1.25–1.33 Å
O ×4; neighbours 3 Fe at 1.89–1.96 Å
O ×4; neighbours 1 C at 1.28 Å, 1 Fe at 1.96 Å
O ×4; neighbours 1 C at 1.25 Å, 1 Fe at 1.96 Å
O ×4; neighbours 1 C at 1.33 Å, 2 Fe at 1.94–2.18 Å
O ×4; neighbours 1 C at 1.26 Å, 1 Fe at 2.04 Å
O ×4; neighbours 1 C at 1.31 Å, 2 Fe at 2.02–2.12 Å
O ×4; neighbours 1 C at 1.27 Å, 1 Fe at 2.01 Å
Volume 128.3 Å³ per formula unit, formation energy -372 kcal/mol